Relaxed crystal structures (computed, ±0.7 kcal/mol per atom)

ZnSn2O4
Space group Pc (No. 7), 28 atoms in the conventional cell
Cell: a = 3.193 Å, b = 10.450 Å, c = 11.182 Å, β = 106.24 °
Zn ×2 at 0.9512 0.1103 0.7231
Zn ×2 at 0.7226 0.6022 0.7305
Sn ×2 at 0.3288 0.8823 0.5737
Sn ×2 at 0.0273 0.6170 0.0735
Sn ×2 at 0.9474 0.1257 0.3866
Sn ×2 at 0.5621 0.6387 0.3950
O ×2 at 0.7738 0.6827 0.8970
O ×2 at 0.6017 0.7335 0.1355
O ×2 at 0.8143 0.9925 0.0372
O ×2 at 0.2144 0.1848 0.8963
O ×2 at 0.4950 0.0150 0.2387
O ×2 at 0.8637 0.2349 0.1347
O ×2 at 0.2106 0.5168 0.2400
O ×2 at 0.4858 0.4931 0.0388
Volume 89.6 Å³ per formula unit, formation energy −257 kcal/mol

ZnSn2O4
Space group Cm (No. 8), 112 atoms in the conventional cell
Cell: a = 10.670 Å, b = 6.186 Å, c = 25.648 Å, β = 100.96 °
Zn ×2 at 0.3416 0.0000 0.0815
Zn ×2 at 0.8638 0.0000 0.1283
Zn ×2 at 0.6773 0.5000 0.3614
Zn ×2 at 0.7019 0.0000 0.4025
Zn ×2 at 0.8799 0.5000 0.6727
Zn ×2 at 0.9942 0.5000 0.5088
Zn ×2 at 0.5592 0.5000 0.8569
Zn ×2 at 0.6846 0.5000 0.7481
Sn ×4 at 0.6134 0.2485 0.1239
Sn ×2 at 0.7886 0.0000 0.2873
Sn ×2 at 0.8958 0.0000 0.5448
Sn ×4 at 0.4500 0.2481 0.3915
Sn ×2 at 0.3958 0.0000 0.2110
Sn ×2 at 0.0283 0.5000 0.7688
Sn ×4 at 0.1359 0.2509 0.6204
Sn ×2 at 0.6948 0.5000 0.4933
Sn ×4 at 0.8079 0.7510 0.8522
Sn ×2 at 0.8613 0.0000 0.7161
Sn ×2 at 0.9652 0.0000 0.0158
Sn ×2 at 0.0872 0.5000 0.9358
O ×4 at 0.4359 0.7344 0.0724
O ×2 at 0.5533 0.5000 0.1635
O ×2 at 0.1526 0.0000 0.0705
O ×2 at 0.5424 0.0000 0.1644
O ×4 at 0.7700 0.2383 0.3450
O ×4 at 0.8001 0.2730 0.1596
O ×2 at 0.8926 0.0000 0.4335
O ×2 at 0.6771 0.0000 0.0854
O ×2 at 0.9848 0.0000 0.3393
O ×4 at 0.5500 0.2706 0.5392
O ×2 at 0.8969 0.5000 0.4368
O ×4 at 0.6335 0.2790 0.4307
O ×2 at 0.0197 0.5000 0.6325
O ×2 at 0.5187 0.0000 0.3540
O ×2 at 0.7548 0.0000 0.6138
O ×2 at 0.5117 0.5000 0.6254
O ×4 at 0.1300 0.2343 0.8000
O ×4 at 0.7363 0.7326 0.6991
O ×2 at 0.7456 0.5000 0.8906
O ×2 at 0.7514 0.5000 0.6079
O ×2 at 0.8591 0.5000 0.8029
O ×2 at 0.2395 0.5000 0.8909
O ×4 at 0.9892 0.2531 0.8907
O ×2 at 0.8609 0.0000 0.8057
Volume 103.9 Å³ per formula unit, formation energy −270 kcal/mol

ZnSnO3
Space group R-3 (No. 148), 30 atoms in the conventional cell
Cell: a = 5.270 Å, c = 14.002 Å
Zn ×6 at 0.0000 0.0000 0.3643
Sn ×6 at 0.6667 0.3333 0.4828
O ×18 at 0.3421 0.9726 0.4188
Volume 56.1 Å³ per formula unit, formation energy −217 kcal/mol
Same arrangement of atoms: CdSnO3, CoPbO3, CoSnO3, YbTiO3